Crystal structures of CuTbSe2 (computed, from a machine-learned potential, ±3 kJ/mol)

1) P2_1/c, 83.1 Å³ per formula unit, energy above the lowest 0.0 kJ/mol
   Tb: 7 Se at 2.87–3.08 Å
   Cu: 4 Se at 2.42–2.55 Å
   Se: 1 Cu at 2.42 Å, 4 Tb at 2.87–2.93 Å
   Se: 3 Cu at 2.43–2.55 Å, 3 Tb at 2.91–3.08 Å
2) P3m1, 92.1 Å³ per formula unit, energy above the lowest 10.4 kJ/mol
   Tb: 6 Se at 2.80–2.92 Å
   Cu: 4 Se at 2.42–2.46 Å
   Se: 3 Cu at 2.46 Å, 3 Tb at 2.92 Å
   Se: 1 Cu at 2.42 Å, 3 Tb at 2.80 Å

* * *

Mixtures of solids and their lowest-energy products at 0 K

Tb2Se3 + 2 K ⟶ K2Se + 2 TbSe   -120 ± 30 kJ/mol
2 YbCl3 + Be ⟶ BeCl2 + 2 YbCl2   -181 ± 17 kJ/mol

* * *

Median bond lengths in relaxed crystals

Tb–Se: neighbours 6; average length, median 2.86 Å; average length, middle 80% 2.85–2.89 Å; crystals 21; example LiTbSe2. Tb–Se: neighbours 7; average length, median 2.97 Å; average length, middle 80% 2.89–3.08 Å; crystals 8; example Tb9Al5Se21. Tb–Se: neighbours 8; average length, median 3.02 Å; average length, middle 80% 2.93–3.05 Å; crystals 14; example Pb3Tb14Se24.

* * *

Tb selenides (±0.7 kcal/mol per atom of the compound)

compound  Se per Tb  formation energy per Tb (kcal/mol)  formation energy per Se (kcal/mol)
TbSe      1.00       -95                                 -95
Tb3Se4    1.33       -115                                -86
Tb2Se3    1.50       -125                                -83
TbSe2     2.00       -126                                -63

3 TbSe + Se -> Tb3Se4: -61 ± 6 kcal/mol, or -61 per Se
Tb2Se3 + Se -> 2 TbSe2: -3 ± 5 kcal/mol, or -3 per Se

* * *

Mixtures of solids and their lowest-energy products at 0 K

Tb2Se3 + Np -> NpSe + 2 TbSe
Formation energies (kcal/mol): Tb2Se3 -250; Np 0; NpSe -75; TbSe -95.
ΔE = 1×(-75) + 2×(-95) − 1×(-250) − 1×(0) = -15 ± 5 kcal/mol

FeF3 + MnF2: no products of lower energy found

MnTe + Hg: no products of lower energy found

TbF3 + FeF2: no products of lower energy found

* * *

Tb2Se3 + Ce2Se3: no products of lower energy found
Tb2O3 + Dy2O3: no products of lower energy found
Pr2S3 + Np ⟶ NpS + 2 PrS   -109 ± 50 kJ/mol